Polymorphs of SbNS2 (calculated, ±7 meV/atom)

A) P-1, 87.0 Å³ per formula unit, energy above the lowest 0 meV/atom; a = 5.664 Å, b = 6.838 Å, c = 9.729 Å, α = 71.4 °, β = 88.1 °, γ = 77.1 °
   Sb (0.779, 0.406, 0.389): 1 N at 2.13 Å, 3 S at 2.48–2.71 Å
   Sb (0.397, 0.729, 0.084): 1 N at 2.18 Å, 2 S at 2.38–2.42 Å
   S (0.526, 0.184, 0.597): 1 N at 1.70 Å, 1 Sb at 2.70 Å
   S (0.955, 0.939, 0.780): 2 N at 1.49–1.62 Å
   S (0.404, 0.394, 0.270): 2 Sb at 2.42–2.48 Å
   S (0.822, 0.676, 0.121): 2 Sb at 2.38–2.71 Å
   N (0.020, 0.875, 0.648): 1 S at 1.49 Å, 1 Sb at 2.13 Å
   N (0.697, 0.110, 0.754): 2 S at 1.62–1.70 Å, 1 Sb at 2.18 Å

B) P-1, 85.0 Å³ per formula unit, energy above the lowest 9 meV/atom; a = 5.730 Å, b = 6.872 Å, c = 9.420 Å, α = 77.4 °, β = 73.3 °, γ = 75.9 °
   Sb (0.099, 0.312, 0.360): 2 N at 2.23–2.50 Å, 3 S at 2.44–2.82 Å
   Sb (0.618, 0.209, 0.060): 1 N at 2.27 Å, 2 S at 2.37–2.49 Å
   S (0.654, 0.061, 0.598): 1 N at 1.68 Å, 1 Sb at 2.61 Å
   S (0.126, 0.177, 0.727): 2 N at 1.51–1.61 Å
   S (0.472, 0.454, 0.242): 2 Sb at 2.44–2.49 Å
   S (0.200, 0.209, 0.071): 2 Sb at 2.37–2.82 Å
   N (0.113, 0.337, 0.590): 1 S at 1.51 Å, 2 Sb at 2.23–2.50 Å
   N (0.394, 0.036, 0.734): 2 S at 1.61–1.68 Å, 1 Sb at 2.27 Å